## Crystal structures (computed, from a machine-learned potential, ±0.05 eV/atom)

V3As2
Space group P4/m (No. 83), 20 atoms in the conventional cell
Cell: a = 9.394 Å, c = 3.293 Å
V ×4 at 0.6329 0.6795 0.5000; neighbours 5 As at 2.42–2.55 Å, 9 V at 2.67–3.29 Å
V ×4 at 0.8968 0.7843 0.0000; neighbours 5 As at 2.47–2.52 Å, 10 V at 2.78–3.29 Å
V ×2 at 0.5000 0.0000 0.5000; neighbours 6 As at 2.45–2.63 Å, 8 V at 3.26–3.29 Å
V ×1 at 0.0000 0.0000 0.5000; neighbours 4 As at 2.53 Å, 10 V at 2.78–3.29 Å
V ×1 at 0.5000 0.5000 0.0000; neighbours 10 V at 2.67–3.29 Å, 4 As at 2.71 Å
As ×4 at 0.7457 0.9110 0.5000; neighbours 7 V at 2.42–2.53 Å
As ×4 at 0.7858 0.5400 0.0000; neighbours 8 V at 2.52–2.71 Å
Volume 72.7 Å³ per formula unit, formation energy -0.568 eV/atom

LiMn3B3O9
Space group P1 (No. 1), 32 atoms in the conventional cell
Cell: a = 5.723 Å, b = 7.873 Å, c = 8.941 Å, α = 114.01 °, β = 99.94 °, γ = 102.30 °
Li ×1 at 0.0605 0.3841 0.2144; neighbours 4 O at 1.90–2.21 Å
Li ×1 at 0.3788 0.7091 0.8990; neighbours 4 O at 1.84–1.96 Å
Mn ×1 at 0.2068 0.9566 0.8145; neighbours 5 O at 2.06–2.22 Å
Mn ×1 at 0.0779 0.3200 0.8360; neighbours 5 O at 1.91–2.08 Å
Mn ×1 at 0.4806 0.7469 0.5523; neighbours 5 O at 1.83–2.24 Å
Mn ×1 at 0.5831 0.3510 0.4787; neighbours 5 O at 1.85–2.10 Å
Mn ×1 at 0.9028 0.6438 0.1002; neighbours 6 O at 2.03–2.55 Å
Mn ×1 at 0.7546 0.0287 0.2305; neighbours 5 O at 1.87–2.01 Å
B ×1 at 0.1252 0.3874 0.5496; neighbours 3 O at 1.35–1.39 Å
B ×1 at 0.2177 0.9786 0.1543; neighbours 3 O at 1.36–1.39 Å
B ×1 at 0.4329 0.6715 0.1895; neighbours 3 O at 1.35–1.40 Å
B ×1 at 0.5434 0.2828 0.7606; neighbours 3 O at 1.34–1.39 Å
B ×1 at 0.7624 0.0197 0.8957; neighbours 3 O at 1.34–1.39 Å
B ×1 at 0.9268 0.6584 0.4514; neighbours 3 O at 1.32–1.42 Å
O ×1 at 0.1471 0.8483 0.9853; neighbours 1 B at 1.36 Å, 1 Li at 1.96 Å, 2 Mn at 2.07–2.55 Å
O ×1 at 0.1619 0.7817 0.5592; neighbours 1 B at 1.38 Å, 2 Mn at 1.91–2.06 Å
O ×1 at 0.0530 0.9674 0.2501; neighbours 1 B at 1.39 Å, 2 Mn at 1.87–2.22 Å
O ×1 at 0.1934 0.4664 0.7217; neighbours 1 B at 1.35 Å, 1 Li at 1.84 Å, 1 Mn at 1.92 Å
O ×1 at 0.2885 0.4279 0.4609; neighbours 1 B at 1.39 Å, 2 Mn at 1.91–2.24 Å, 1 Li at 2.21 Å
O ×1 at 0.2188 0.5177 0.0953; neighbours 1 B at 1.36 Å, 1 Li at 1.97 Å, 2 Mn at 2.08–2.24 Å
O ×1 at 0.5440 0.8619 0.8042; neighbours 1 B at 1.39 Å, 1 Li at 1.92 Å, 2 Mn at 1.99–2.22 Å
O ×1 at 0.3698 0.2397 0.8421; neighbours 1 B at 1.39 Å, 2 Mn at 1.91–2.12 Å
O ×1 at 0.5027 0.7762 0.3622; neighbours 1 B at 1.35 Å, 1 Mn at 1.83 Å
O ×1 at 0.4749 0.2088 0.5893; neighbours 1 B at 1.34 Å, 1 Mn at 1.85 Å
O ×1 at 0.5797 0.7449 0.1052; neighbours 1 B at 1.40 Å, 1 Li at 1.87 Å, 2 Mn at 1.97–2.16 Å
O ×1 at 0.4587 0.1058 0.2365; neighbours 1 B at 1.38 Å, 2 Mn at 1.92–2.10 Å
O ×1 at 0.7863 0.3982 0.8597; neighbours 1 B at 1.39 Å, 2 Mn at 1.91–2.09 Å
O ×1 at 0.7495 0.6297 0.5398; neighbours 1 B at 1.42 Å, 2 Mn at 1.95–1.99 Å
O ×1 at 0.8694 0.5567 0.2829; neighbours 1 B at 1.32 Å, 1 Li at 1.90 Å, 1 Mn at 2.03 Å
O ×1 at 0.8995 0.0617 0.7940; neighbours 1 B at 1.39 Å, 2 Mn at 1.92–2.11 Å
O ×1 at 0.8802 0.2761 0.4537; neighbours 1 B at 1.39 Å, 2 Mn at 1.93–2.01 Å
O ×1 at 0.8390 0.1256 0.0665; neighbours 1 B at 1.34 Å, 1 Li at 1.91 Å, 1 Mn at 1.99 Å
Volume 172.0 Å³ per formula unit, formation energy -2.336 eV/atom

Mg3P2
Space group Pn-3m (No. 224), 10 atoms in the conventional cell, origin choice 2
Cell: a = 5.965 Å
Mg ×6 at 0.2500 0.7500 0.7500; neighbours 4 P at 2.58 Å, 4 Mg at 2.98 Å
P ×4 at 0.5000 0.5000 0.5000; neighbours 6 Mg at 2.58 Å
Volume 106.1 Å³ per formula unit, formation energy -0.619 eV/atom
Same arrangement of atoms: Zn3As2, Cd3P2

KMgH5P2O9
Space group Pna2_1 (No. 33), 72 atoms in the conventional cell
Cell: a = 10.916 Å, b = 8.630 Å, c = 9.117 Å
K ×4 at 0.5840 0.6899 0.6929; neighbours 9 O at 2.63–3.37 Å
Mg ×4 at 0.8755 0.4443 0.6099; neighbours 5 O at 1.97–2.09 Å
P ×4 at 0.6574 0.6063 0.2252; neighbours 4 O at 1.48–1.61 Å
P ×4 at 0.6842 0.3494 0.4492; neighbours 3 O at 1.54–1.78 Å
H ×4 at 0.6144 0.1238 0.3644; neighbours 1 O at 0.98 Å
H ×4 at 0.0965 0.3645 0.9195; neighbours 1 O at 0.97 Å
H ×4 at 0.4387 0.0427 0.8919; neighbours 1 O at 0.97 Å
H ×4 at 0.8148 0.7544 0.1950; neighbours 1 O at 1.02 Å
H ×4 at 0.8584 0.7689 0.5683; neighbours 1 O at 1.03 Å
O ×4 at 0.1791 0.6478 0.9096; neighbours 1 P at 1.54 Å, 1 Mg at 2.08 Å, 1 K at 2.63 Å
O ×4 at 0.7957 0.6474 0.2365; neighbours 1 H at 1.02 Å, 1 P at 1.55 Å
O ×4 at 0.8143 0.9132 0.1113; neighbours 1 P at 1.58 Å, 1 Mg at 2.09 Å, 1 K at 2.74 Å
O ×4 at 0.8636 0.9933 0.5871; neighbours 1 O at 1.46 Å, 1 P at 1.61 Å, 1 K at 3.04 Å
O ×4 at 0.8776 0.0180 0.8648; neighbours 2 P at 1.53–1.78 Å, 2 K at 3.28–3.37 Å
O ×4 at 0.9361 0.6357 0.5180; neighbours 1 H at 0.97 Å, 1 Mg at 1.97 Å, 1 K at 2.72 Å
O ×4 at 0.9016 0.5235 0.8178; neighbours 2 H at 0.97 Å, 1 Mg at 2.03 Å, 1 K at 3.37 Å
O ×4 at 0.2971 0.6513 0.6103; neighbours 1 H at 1.03 Å, 1 O at 1.46 Å, 2 K at 2.80–3.24 Å
O ×4 at 0.0773 0.7595 0.1943; neighbours 1 P at 1.48 Å, 1 Mg at 1.99 Å
Volume 214.7 Å³ per formula unit, formation energy -1.673 eV/atom

Li3CuP2O8
Space group P1 (No. 1), 28 atoms in the conventional cell
Cell: a = 5.068 Å, b = 6.620 Å, c = 9.749 Å, α = 88.57 °, β = 89.31 °, γ = 89.24 °
Li ×1 at 0.2945 0.7798 0.7576; neighbours 4 O at 1.91–2.03 Å
Li ×1 at 0.3279 0.2880 0.7829; neighbours 3 O at 1.83–1.94 Å
Li ×1 at 0.6699 0.7724 0.9992; neighbours 4 O at 1.85–1.96 Å
Li ×1 at 0.3681 0.7163 0.2346; neighbours 4 O at 1.86–1.96 Å
Li ×1 at 0.6886 0.2382 0.4816; neighbours 4 O at 1.94–2.13 Å
Li ×1 at 0.6742 0.7390 0.5060; neighbours 4 O at 1.86–2.05 Å
Cu ×1 at 0.2523 0.2166 0.2751; neighbours 4 O at 1.84–1.88 Å
Cu ×1 at 0.7241 0.2631 0.0453; neighbours 5 O at 1.90–2.29 Å
P ×1 at 0.8187 0.4942 0.7471; neighbours 4 O at 1.49–1.58 Å
P ×1 at 0.1706 0.9873 0.4814; neighbours 4 O at 1.49–1.60 Å
P ×1 at 0.8398 0.5002 0.2426; neighbours 4 O at 1.49–1.56 Å
P ×1 at 0.1797 0.0010 0.0057; neighbours 4 O at 1.50–1.60 Å
O ×1 at 0.1442 0.4890 0.2669; neighbours 1 P at 1.56 Å, 1 Cu at 1.88 Å, 1 Li at 1.91 Å
O ×1 at 0.6579 0.6754 0.8109; neighbours 1 P at 1.58 Å, 2 Li at 1.96–2.03 Å
O ×1 at 0.7797 0.5365 0.0890; neighbours 1 P at 1.54 Å, 1 Li at 1.85 Å, 1 Cu at 1.90 Å
O ×1 at 0.7364 0.2825 0.2698; neighbours 1 P at 1.56 Å, 1 Li at 2.09 Å, 1 Cu at 2.20 Å
O ×1 at 0.7054 0.6596 0.3251; neighbours 1 P at 1.49 Å, 2 Li at 1.86–1.96 Å
O ×1 at 0.6814 0.3376 0.8468; neighbours 1 P at 1.57 Å, 1 Li at 1.94 Å, 1 Cu at 2.00 Å
O ×1 at 0.8781 0.9994 0.0323; neighbours 1 P at 1.55 Å, 1 Li at 1.88 Å, 1 Cu at 1.91 Å
O ×1 at 0.2883 0.1901 0.0859; neighbours 1 P at 1.60 Å, 2 Cu at 1.86–2.29 Å
O ×1 at 0.3457 0.8567 0.5689; neighbours 1 P at 1.49 Å, 2 Li at 1.91–1.93 Å
O ×1 at 0.7338 0.4632 0.6025; neighbours 1 P at 1.50 Å, 2 Li at 1.94–2.05 Å
O ×1 at 0.2213 0.9480 0.3231; neighbours 1 P at 1.59 Å, 1 Cu at 1.84 Å, 1 Li at 1.92 Å
O ×1 at 0.3136 0.8095 0.0555; neighbours 1 P at 1.50 Å, 2 Li at 1.86–1.90 Å
O ×1 at 0.1082 0.5158 0.7694; neighbours 1 P at 1.49 Å, 2 Li at 1.87–2.00 Å
O ×1 at 0.2414 0.0394 0.8546; neighbours 1 P at 1.52 Å, 2 Li at 1.83–2.00 Å
O ×1 at 0.2725 0.2140 0.4652; neighbours 1 P at 1.60 Å, 1 Cu at 1.86 Å, 1 Li at 2.13 Å
O ×1 at 0.8844 0.9864 0.5210; neighbours 1 P at 1.50 Å, 2 Li at 1.96 Å
Volume 163.5 Å³ per formula unit, formation energy -2.181 eV/atom

Ba2MgVMoO6
Space group R3m (No. 160), 33 atoms in the conventional cell
Cell: a = 5.710 Å, c = 16.033 Å
Ba ×3 at 0.3333 0.6667 0.4669; neighbours 9 O at 2.45–3.03 Å
Ba ×3 at 0.6667 0.3333 0.5906; neighbours 12 O at 2.86–3.42 Å
Mg ×3 at 0.0000 0.0000 0.6357; neighbours 3 O at 1.87 Å
V ×3 at 0.6667 0.3333 0.3385; neighbours 6 O at 1.95–2.22 Å
Mo ×3 at 0.0000 0.0000 0.4766; neighbours 6 O at 2.02–2.33 Å
O ×9 at 0.8335 0.6669 0.4038; neighbours 1 V at 1.95 Å, 1 Mo at 2.02 Å, 4 Ba at 2.87–3.42 Å
O ×9 at 0.1658 0.8342 0.5795; neighbours 1 Mg at 1.87 Å, 1 V at 2.22 Å, 1 Mo at 2.33 Å, 3 Ba at 2.45–2.86 Å
Volume 150.9 Å³ per formula unit, formation energy -2.288 eV/atom